## Crystal structures (calculated, from a machine-learned potential, ±1.2 kcal/mol per atom)

### Na8Sc2Sn2Si5SO24
Space group P1 (No. 1), 126 atoms in the conventional cell
Cell: a = 8.998 Å, b = 8.999 Å, c = 21.872 Å, α = 89.67 °, β = 89.67 °, γ = 60.10 °
Na: neighbours 6 to 9 O at 2.28–3.05 Å
Sc: neighbours 6 O at 1.95–2.41 Å
Si: neighbours 4 O at 1.60–1.66 Å
Sn: neighbours 6 O at 1.96–2.40 Å
S: neighbours 4 O at 1.45–1.48 Å
O: neighbours 0 to 1 Si at 1.60–1.66 Å, 0 to 1 Sc at 1.95–2.41 Å, 1 to 4 Na at 2.28–3.05 Å, 0 to 1 Sn at 1.96–2.40 Å, 0 to 1 S at 1.45–1.48 Å
Volume 511.8 Å³ per formula unit, formation energy -2605 kcal/mol

---

### CuInGeSe4
Space group I-4 (No. 82), 14 atoms in the conventional cell
Cell: a = 5.745 Å, c = 10.531 Å
In ×2 at 0.0000 0.5000 0.2500; neighbours 4 Se at 2.58 Å
Cu ×2 at 0.5000 0.0000 0.2500; neighbours 4 Se at 2.42 Å
Ge ×2 at 0.5000 0.5000 0.0000; neighbours 4 Se at 2.36 Å
Se ×8 at 0.7403 0.7644 0.1115; neighbours 1 Ge at 2.36 Å, 1 Cu at 2.42 Å, 1 In at 2.58 Å
Volume 173.8 Å³ per formula unit, formation energy -78 kcal/mol
Same arrangement of atoms: AgAlSnSe4

---

### C2H13Cl2FO8
Space group P-1 (No. 2), 52 atoms in the conventional cell
Cell: a = 8.417 Å, b = 8.838 Å, c = 8.890 Å, α = 90.36 °, β = 110.65 °, γ = 117.97 °
H ×2 at 0.1319 0.7303 0.4744; neighbours 1 O at 1.06 Å
H ×2 at 0.3561 0.6907 0.5553; neighbours 1 O at 0.98 Å
H ×2 at 0.2220 0.6200 0.6509; neighbours 1 O at 0.98 Å
H ×2 at 0.9795 0.8063 0.4758; neighbours 1 O at 1.01 Å
H ×2 at 0.0044 0.7756 0.3020; neighbours 1 O at 1.01 Å
H ×2 at 0.1924 0.9468 0.9534; neighbours 1 O at 0.98 Å
H ×2 at 0.0099 0.8185 0.7960; neighbours 1 O at 0.98 Å
H ×2 at 0.2092 0.5222 0.8878; neighbours 1 O at 0.97 Å
H ×2 at 0.2035 0.6981 0.8835; neighbours 1 O at 0.98 Å
H ×2 at 0.5243 0.7647 0.9263; neighbours 1 O at 0.98 Å
H ×2 at 0.6592 0.8239 0.8311; neighbours 1 O at 0.98 Å
H ×2 at 0.8058 0.7484 0.0568; neighbours 1 O at 0.98 Å
H ×2 at 0.9831 0.7478 0.0439; neighbours 1 O at 0.98 Å
C ×2 at 0.6011 0.7833 0.3512; neighbours 1 F at 1.35 Å, 1 C at 1.56 Å, 2 Cl at 1.76 Å
C ×2 at 0.7068 0.8036 0.5395; neighbours 2 O at 1.24 Å, 1 C at 1.56 Å
Cl ×2 at 0.4462 0.5564 0.2657; neighbours 1 C at 1.77 Å
Cl ×2 at 0.4656 0.8916 0.3040; neighbours 1 C at 1.76 Å
O ×2 at 0.8697 0.8122 0.5854; neighbours 1 C at 1.25 Å
O ×2 at 0.6166 0.8031 0.6237; neighbours 1 C at 1.24 Å
O ×2 at 0.2184 0.6303 0.5400; neighbours 2 H at 0.98 Å
O ×2 at 0.0704 0.8089 0.4254; neighbours 3 H at 1.01–1.06 Å
O ×2 at 0.0968 0.8226 0.9055; neighbours 2 H at 0.98 Å
O ×2 at 0.2643 0.6360 0.8581; neighbours 2 H at 0.97 Å
O ×2 at 0.6622 0.8309 0.9419; neighbours 2 H at 0.98 Å
O ×2 at 0.9033 0.7125 0.1089; neighbours 2 H at 0.98 Å
F ×2 at 0.7340 0.8489 0.2832; neighbours 1 C at 1.35 Å
Volume 267.3 Å³ per formula unit, formation energy -636 kcal/mol

---

### Pm3Nd
Space group I4/mmm (No. 139), 8 atoms in the conventional cell
Cell: a = 5.061 Å, c = 10.115 Å
Pm ×4 at 0.5000 0.0000 0.7500; neighbours 4 Nd at 3.58 Å, 8 Pm at 3.58 Å
Pm ×2 at 0.0000 0.0000 0.5000; neighbours 8 Pm at 3.58 Å, 4 Nd at 3.58 Å
Nd ×2 at 0.5000 0.5000 0.5000; neighbours 12 Pm at 3.58 Å
Volume 129.6 Å³ per formula unit, formation energy 2 kcal/mol
Same arrangement of atoms: NiZn3, MgSn3, K3Dy, Pm3Er